## Lowest-energy products of mixtures of solids, 0 K (calculated, from a machine-learned potential)

ReF7 + YF3: no products of lower energy found
YbF3 + EuF3: no products of lower energy found
LiF + XeF6: no products of lower energy found
ScCl3 + Os: no products of lower energy found
3 IrO2 + 4 Nd -> 3 Ir + 2 Nd2O3   -2864 ± 20 kJ/mol
3 HfO2 + 4 Pr -> 3 Hf + 2 Pr2O3   -229 ± 20 kJ/mol
2 CeO2 + WO2 -> Ce2WO6   -34 ± 14 kJ/mol
CaTe + Pt: no products of lower energy found
4 YBr3 + 3 Dy -> 3 DyBr2 + 2 Y2Br3   -63 ± 40 kJ/mol
RuF4 + GaF3: no products of lower energy found

---

ReF7 + RhF3: no products of lower energy found

TlI3 + Be -> BeI2 + TlI
Formation energies (kJ/mol): TlI3 -129.5; Be 0.0; BeI2 -210.0; TlI -123.5.
ΔE = 1×(-210.0) + 1×(-123.5) − 1×(-129.5) − 1×(0.0) ≈ -204 ± 10 kJ/mol

BaBr2 + BBr3: no products of lower energy found

3 CF4 + 4 Lu -> 3 C + 4 LuF3
Formation energies (kJ/mol): CF4 -963; Lu 0; C 0; LuF3 -1683.
ΔE = 3×(0) + 4×(-1683) − 3×(-963) − 4×(0) = -3843 ± 40 kJ/mol

2 VCl5 + 4 CsCl -> Cl2 + 2 Cs2VCl6
Formation energies (kJ/mol): VCl5 -599; CsCl -444; Cl2 0; Cs2VCl6 -1605.
ΔE = 1×(0) + 2×(-1605) − 2×(-599) − 4×(-444) = -236 ± 40 kJ/mol

GaF3 + MnF4: no products of lower energy found

2 Ag2O + Re -> 4 Ag + ReO2
Formation energies (kJ/mol): Ag2O -34.8; Re 0.0; Ag 0.0; ReO2 -446.4.
ΔE = 4×(0.0) + 1×(-446.4) − 2×(-34.8) − 1×(0.0) ≈ -377 ± 13 kJ/mol

P2S3 + 2 Pm -> 2 P + Pm2S3
Formation energies (kJ/mol): P2S3 -102; Pm 0; P 0; Pm2S3 -1139.
ΔE = 2×(0) + 1×(-1139) − 1×(-102) − 2×(0) = -1037 ± 20 kJ/mol

TlCl3 + Cd -> TlCdCl3
Formation energies (kJ/mol): TlCl3 -313; Cd 0; TlCdCl3 -619.
ΔE = 1×(-619) − 1×(-313) − 1×(0) = -306 ± 10 kJ/mol

SiO2 + Pm2O3: no products of lower energy found